# Relaxed crystal structures (computed, from a machine-learned potential, ±1.2 kcal/mol per atom)

### LiMg30BO32
Space group Amm2 (No. 38), 128 atoms in the conventional cell
Cell: a = 8.281 Å, b = 11.829 Å, c = 11.897 Å
Li ×2 at 0.5000 0.0000 0.9970
Mg ×4 at 0.5000 0.7508 0.7498
Mg ×4 at 0.0000 0.7480 0.7471
Mg ×2 at 0.5000 0.0000 0.5009
Mg ×2 at 0.0000 0.0000 0.5020
Mg ×8 at 0.2539 0.1240 0.1246
Mg ×8 at 0.2409 0.8754 0.8745
Mg ×8 at 0.2521 0.8746 0.3750
Mg ×8 at 0.2501 0.1258 0.6248
Mg ×4 at 0.5000 0.7454 0.4988
Mg ×4 at 0.0000 0.7477 0.4932
Mg ×2 at 0.5000 0.0000 0.7542
Mg ×2 at 0.0000 0.0000 0.7565
Mg ×2 at 0.5000 0.0000 0.2476
Mg ×2 at 0.0000 0.0000 0.2605
B ×2 at 0.0000 0.0000 0.0509
O ×4 at 0.5000 0.1238 0.8756
O ×4 at 0.0000 0.1367 0.8628
O ×4 at 0.5000 0.8744 0.6247
O ×4 at 0.0000 0.8709 0.6213
O ×4 at 0.5000 0.8773 0.1230
O ×4 at 0.0000 0.8911 0.1231
O ×4 at 0.5000 0.1255 0.3751
O ×4 at 0.0000 0.1235 0.3743
O ×8 at 0.2490 0.7472 0.4996
O ×4 at 0.2491 0.0000 0.7512
O ×4 at 0.2509 0.0000 0.2498
O ×4 at 0.1743 0.0000 0.0042
O ×8 at 0.2502 0.2469 0.2470
O ×4 at 0.2502 0.0000 0.5001
Volume 582.6 Å³ per formula unit, formation energy -4503 kcal/mol

### LiNiP3O9
Space group P2_12_12_1 (No. 19), 56 atoms in the conventional cell
Cell: a = 8.274 Å, b = 8.447 Å, c = 8.534 Å
Li ×4 at 0.6512 0.8629 0.3823
Ni ×4 at 0.6307 0.1437 0.1560
P ×4 at 0.4718 0.1811 0.8168
P ×4 at 0.3156 0.0195 0.3103
P ×4 at 0.2957 0.6917 0.9435
O ×4 at 0.4586 0.7287 0.8492
O ×4 at 0.4116 0.8824 0.3662
O ×4 at 0.3929 0.6278 0.5818
O ×4 at 0.3827 0.1154 0.1786
O ×4 at 0.6318 0.8108 0.6212
O ×4 at 0.6388 0.5361 0.7356
O ×4 at 0.6599 0.1381 0.3974
O ×4 at 0.6868 0.9081 0.1538
O ×4 at 0.7218 0.6342 0.0455
Volume 149.1 Å³ per formula unit, formation energy -769 kcal/mol

### La10Si8O3
Space group P6/mmm (No. 191), 21 atoms in the conventional cell
Cell: a = 10.888 Å, c = 4.659 Å
La ×6 at 0.7899 0.5799 0.0000
La ×3 at 0.5000 0.5000 0.5000
La ×1 at 0.0000 0.0000 0.0000
Si ×6 at 0.7817 0.7817 0.5000
Si ×2 at 0.6667 0.3333 0.5000
O ×3 at 0.5000 0.5000 0.0000
Volume 478.3 Å³ per formula unit, formation energy -700 kcal/mol

### Ni3P
Space group I-4 (No. 82), 32 atoms in the conventional cell
Cell: a = 8.903 Å, c = 4.344 Å
Ni ×8 at 0.6350 0.9676 0.0227
Ni ×8 at 0.3308 0.2795 0.7451
Ni ×8 at 0.4231 0.3884 0.2588
P ×8 at 0.7144 0.9522 0.5195
Volume 43.0 Å³ per formula unit, formation energy -44 kcal/mol

### Ho3SbO7
Space group Cmcm (No. 63), 44 atoms in the conventional cell
Cell: a = 7.362 Å, b = 10.429 Å, c = 7.424 Å
Ho ×8 at 0.2342 0.2341 0.2500
Ho ×4 at 0.5000 0.0000 0.0000
Sb ×4 at 0.0000 0.0000 0.0000
O ×4 at 0.5000 0.8632 0.2500
O ×4 at 0.5000 0.5677 0.2500
O ×16 at 0.8032 0.8754 0.0296
O ×4 at 0.5000 0.1298 0.2500
Volume 142.5 Å³ per formula unit, formation energy -842 kcal/mol

### Dy3Zn11
Space group Immm (No. 71), 28 atoms in the conventional cell
Cell: a = 4.363 Å, b = 8.813 Å, c = 12.851 Å
Dy ×2 at 0.5000 0.0000 0.5000
Dy ×4 at 0.0000 0.5000 0.2927
Zn ×2 at 0.5000 0.5000 0.5000
Zn ×4 at 0.0000 0.3202 0.5000
Zn ×8 at 0.5000 0.6401 0.8434
Zn ×8 at 0.5000 0.7169 0.6400
Volume 247.1 Å³ per formula unit, formation energy -110 kcal/mol


# Relaxed crystal structures (±5 kJ/mol per atom)

### NiPO4
Space group P2_1/c (No. 14), 24 atoms in the conventional cell
Cell: a = 5.579 Å, b = 4.590 Å, c = 9.398 Å, β = 90.94 °
Ni ×4; neighbours 6 O at 1.84–2.15 Å
P ×4; neighbours 4 O at 1.52–1.57 Å
O ×4; neighbours 1 P at 1.52 Å, 1 Ni at 1.85 Å
O ×4; neighbours 1 P at 1.52 Å, 1 Ni at 1.84 Å
O ×4; neighbours 1 P at 1.57 Å, 2 Ni at 1.88–2.15 Å
O ×4; neighbours 1 P at 1.56 Å, 2 Ni at 1.98–2.05 Å
Volume 60.2 Å³ per formula unit, formation energy -1029 kJ/mol

### K5U2O4F9
Space group C2/c (No. 15), 80 atoms in the conventional cell
Cell: a = 19.561 Å, b = 6.045 Å, c = 11.510 Å, β = 101.40 °
K ×8; neighbours 6 F at 2.64–2.86 Å, 2 O at 2.81–3.07 Å
K ×8; neighbours 5 F at 2.56–2.85 Å, 3 O at 2.75–3.11 Å
K ×4; neighbours 4 F at 2.50–2.61 Å, 2 O at 2.80 Å
U ×8; neighbours 2 O at 1.81 Å, 5 F at 2.24–2.36 Å
O ×8; neighbours 1 U at 1.81 Å, 3 K at 2.80–3.07 Å
O ×8; neighbours 1 U at 1.81 Å, 3 K at 2.75–3.11 Å
F ×4; neighbours 2 U at 2.36 Å, 2 K at 2.74 Å
F ×8; neighbours 1 U at 2.24 Å, 3 K at 2.63–2.86 Å
F ×8; neighbours 1 U at 2.24 Å, 3 K at 2.56–2.85 Å
F ×8; neighbours 1 U at 2.24 Å, 3 K at 2.50–2.70 Å
F ×8; neighbours 1 U at 2.25 Å, 3 K at 2.61–2.81 Å
Volume 333.5 Å³ per formula unit, formation energy -6405 kJ/mol

### Na5LiMn2C2P2O14
Space group Pm (No. 6), 26 atoms in the conventional cell
Cell: a = 5.072 Å, b = 6.720 Å, c = 8.849 Å, β = 91.20 °
Na ×2; neighbours 7 O at 2.32–2.85 Å
Na ×2; neighbours 7 O at 2.27–2.87 Å
Na ×1; neighbours 6 O at 2.26–2.68 Å
Li ×1; neighbours 4 O at 1.97–2.19 Å
Mn ×1; neighbours 6 O at 2.09–2.29 Å
Mn ×1; neighbours 5 O at 2.06–2.17 Å
P ×1; neighbours 4 O at 1.54 Å
P ×1; neighbours 4 O at 1.53–1.55 Å
C ×1; neighbours 3 O at 1.28 Å
C ×1; neighbours 3 O at 1.28 Å
O ×1; neighbours 1 C at 1.28 Å, 1 Li at 1.97 Å, 2 Na at 2.32 Å
O ×1; neighbours 1 C at 1.29 Å, 3 Na at 2.26–2.57 Å, 1 Mn at 2.29 Å
O ×1; neighbours 1 C at 1.29 Å, 1 Mn at 2.27 Å, 3 Na at 2.36–2.58 Å
O ×2; neighbours 1 P at 1.54 Å, 1 Mn at 2.18 Å, 1 Li at 2.19 Å, 2 Na at 2.41–2.85 Å
O ×1; neighbours 1 P at 1.54 Å, 1 Mn at 2.06 Å, 2 Na at 2.39 Å
O ×1; neighbours 1 P at 1.53 Å, 1 Mn at 2.12 Å, 2 Na at 2.34 Å
O ×1; neighbours 1 P at 1.54 Å, 1 Mn at 2.11 Å, 2 Na at 2.34 Å
O ×1; neighbours 1 P at 1.55 Å, 1 Mn at 2.09 Å, 2 Na at 2.41 Å
O ×2; neighbours 1 P at 1.54 Å, 1 Mn at 2.17 Å, 3 Na at 2.41–2.87 Å
O ×1; neighbours 1 C at 1.29 Å, 1 Mn at 2.13 Å, 2 Na at 2.40 Å
O ×1; neighbours 1 C at 1.29 Å, 1 Li at 2.01 Å, 2 Na at 2.83 Å
O ×1; neighbours 1 C at 1.28 Å, 4 Na at 2.27–2.68 Å
Volume 301.5 Å³ per formula unit, formation energy -5759 kJ/mol

### MgMo2W2Te2Se4S2
Space group Cm (No. 8), 26 atoms in the conventional cell
Cell: a = 5.725 Å, b = 3.306 Å, c = 39.664 Å, β = 92.64 °
Mg ×2; neighbours 1 S at 2.65 Å, 1 Se at 2.90 Å
Te ×2; neighbours 3 Mo at 2.68 Å, 6 Te at 3.31 Å
Te ×2; neighbours 3 Mo at 2.68 Å, 6 Te at 3.31 Å
Mo ×2; neighbours 6 Te at 2.68 Å, 6 Mo at 3.31 Å
Mo ×2; neighbours 6 S at 2.43 Å
W ×2; neighbours 6 Se at 2.53 Å
W ×2; neighbours 6 Se at 2.53 Å
Se ×2; neighbours 3 W at 2.53 Å
Se ×2; neighbours 3 W at 2.53 Å, 1 Mg at 2.90 Å
Se ×2; neighbours 3 W at 2.53 Å
Se ×2; neighbours 3 W at 2.53 Å
S ×2; neighbours 3 Mo at 2.43 Å, 1 Mg at 2.65 Å
S ×2; neighbours 3 Mo at 2.43 Å
Volume 374.9 Å³ per formula unit, formation energy -660 kJ/mol

### CeYIn6
Space group P4/mmm (No. 123), 8 atoms in the conventional cell
Cell: a = 4.606 Å, c = 9.196 Å
Ce ×1; neighbours 12 In at 3.26–3.28 Å, 2 Y at 4.60 Å, 4 Ce at 4.61 Å
Y ×1; neighbours 12 In at 3.23–3.26 Å, 2 Ce at 4.60 Å, 4 Y at 4.61 Å
In ×1; neighbours 4 Ce at 3.26 Å, 8 In at 3.28 Å
In ×1; neighbours 8 In at 3.23 Å, 4 Y at 3.26 Å
In ×4; neighbours 2 Y at 3.23 Å, 8 In at 3.23–3.28 Å, 2 Ce at 3.28 Å
Volume 195.1 Å³ per formula unit, formation energy -430 kJ/mol

### PbH4P2O8
Space group P-1 (No. 2), 30 atoms in the conventional cell
Cell: a = 6.037 Å, b = 7.899 Å, c = 8.321 Å, α = 107.80 °, β = 103.90 °, γ = 106.36 °
P ×2; neighbours 4 O at 1.49–1.58 Å
P ×2; neighbours 4 O at 1.50–1.57 Å
H ×2; neighbours 1 O at 0.98 Å
H ×2; neighbours 1 O at 0.99 Å
H ×2; neighbours 1 O at 0.99 Å
H ×2; neighbours 1 O at 0.99 Å
Pb ×2; neighbours 8 O at 2.36–2.98 Å
O ×2; neighbours 1 H at 0.98 Å, 1 P at 1.56 Å
O ×2; neighbours 1 P at 1.50 Å, 1 Pb at 2.97 Å
O ×2; neighbours 1 P at 1.52 Å, 2 Pb at 2.36–2.56 Å
O ×2; neighbours 1 P at 1.51 Å, 2 Pb at 2.46–2.57 Å
O ×2; neighbours 1 H at 0.99 Å, 1 P at 1.57 Å, 1 Pb at 2.97 Å
O ×2; neighbours 1 H at 0.99 Å, 1 P at 1.58 Å
O ×2; neighbours 1 P at 1.49 Å, 1 Pb at 2.54 Å
O ×2; neighbours 1 H at 0.99 Å, 1 P at 1.58 Å, 1 Pb at 2.98 Å
Volume 169.3 Å³ per formula unit, formation energy -2624 kJ/mol